# Crystal structures (computed, ±1.2 kcal/mol per atom)

### PrRe2
Space group P6_3/mmc (No. 194), 12 atoms in the conventional cell
Cell: a = 5.464 Å, c = 8.907 Å
Pr ×4 at 0.6667 0.3333 0.9376; neighbours 12 Re at 3.18–3.20 Å, 4 Pr at 3.34 Å
Re ×2 at 0.0000 0.0000 0.0000; neighbours 6 Re at 2.75 Å, 6 Pr at 3.20 Å
Re ×6 at 0.1696 0.3392 0.7500; neighbours 6 Re at 2.68–2.78 Å, 6 Pr at 3.18–3.20 Å
Volume 57.6 Å³ per formula unit, formation energy 2 kcal/mol
Same arrangement of atoms: ZrRe2, Mg2Ce, NbNi2, MoFe2

---

### Pr4Re
Space group Fd-3m (No. 227), 40 atoms in the conventional cell, origin choice 2
Cell: a = 10.976 Å
Pr ×32 at 0.2615 0.2615 0.7615; neighbours 1 Re at 2.60 Å, 12 Pr at 3.52–4.24 Å
Re ×8 at 0.3750 0.8750 0.8750; neighbours 4 Pr at 2.60 Å
Volume 165.3 Å³ per formula unit, formation energy 73 kcal/mol
Same arrangement of atoms: La4Co, Th4Al, Th4Ir, Tb4Al

---

### PrRh
Space group Cmcm (No. 63), 8 atoms in the conventional cell
Cell: a = 3.865 Å, b = 10.985 Å, c = 4.179 Å
Pr ×4 at 0.0000 0.6396 0.2500; neighbours 7 Rh at 2.90–3.16 Å, 10 Pr at 3.71–4.18 Å
Rh ×4 at 0.0000 0.9115 0.2500; neighbours 2 Rh at 2.85 Å, 7 Pr at 2.90–3.16 Å
Volume 44.4 Å³ per formula unit, formation energy -32 kcal/mol